Coordination of Li by Te alone, 29 crystal sites (calculated, machine-learned potential)

neighbours	share
6	45%
4	24%
5	17%
3	10%
2	3%

* * *

Coordination of Lu by F alone, 46 crystal sites

neighbours,share
4,2%
5,4%
6,11%
7,24%
8,50%
9,7%
11,2%

* * *

Coordination of Lu by O alone, 634 crystal sites

| neighbours | share |
| --- | --- |
| 6 | 38% |
| 8 | 28% |
| 7 | 21% |
| 9 | 6% |
| 12 | 2% |
| other | 4% |